# Relaxed crystal structures (computed, ±0.07 eV per atom)

H3NTeO2F2
Space group P2_1/c (No. 14), 36 atoms in the conventional cell
Cell: a = 6.405 Å, b = 6.506 Å, c = 12.186 Å, β = 120.47 °
Te ×4 at 0.4572 0.4861 0.1483
H ×4 at 0.8157 0.0140 0.0329
H ×4 at 0.7962 0.9547 0.2539
H ×4 at 0.8883 0.4640 0.0668
N ×4 at 0.8791 0.9847 0.1280
O ×4 at 0.1944 0.4004 0.1684
O ×4 at 0.7292 0.5303 0.0317
F ×4 at 0.3156 0.7695 0.1190
F ×4 at 0.4976 0.1898 0.1312
Volume 109.4 Å³ per formula unit, formation energy -6.91 eV per formula unit

---

TiH12N2O4F6
Space group P2_1/c (No. 14), 50 atoms in the conventional cell
Cell: a = 6.133 Å, b = 10.020 Å, c = 7.351 Å, β = 110.50 °
Ti ×2 at 0.0000 0.5000 0.5000
H ×4 at 0.4783 0.7734 0.6682
H ×4 at 0.5715 0.6272 0.6058
H ×4 at 0.7657 0.7450 0.7218
H ×4 at 0.6643 0.5549 0.8875
H ×4 at 0.1470 0.6274 0.1629
H ×4 at 0.1691 0.6225 0.9564
N ×4 at 0.6089 0.7018 0.7081
O ×4 at 0.6216 0.6503 0.8892
O ×4 at 0.2523 0.6060 0.0941
F ×4 at 0.9481 0.3827 0.2941
F ×4 at 0.0116 0.6405 0.3364
F ×4 at 0.6815 0.5272 0.4340
Volume 211.6 Å³ per formula unit, formation energy -36.38 eV per formula unit

---

VH8N2OF4
Space group Pna2_1 (No. 33), 64 atoms in the conventional cell
Cell: a = 7.720 Å, b = 11.684 Å, c = 5.721 Å
V ×4 at 0.6668 0.4315 0.2515
H ×4 at 0.7821 0.1384 0.2593
H ×4 at 0.5647 0.1412 0.2769
H ×4 at 0.6645 0.0782 0.0536
H ×4 at 0.6758 0.0171 0.3201
H ×4 at 0.0948 0.7261 0.1623
H ×4 at 0.0178 0.7796 0.4157
H ×4 at 0.9674 0.8419 0.1625
H ×4 at 0.8895 0.7105 0.2293
N ×4 at 0.5075 0.2654 0.7417
N ×4 at 0.6698 0.0936 0.2297
O ×4 at 0.7966 0.3697 0.4317
F ×4 at 0.0026 0.1910 0.2097
F ×4 at 0.7269 0.0811 0.7450
F ×4 at 0.5076 0.4873 0.4975
F ×4 at 0.7855 0.3932 0.9697
Volume 129.0 Å³ per formula unit, formation energy -22.98 eV per formula unit

---

XeHNO3F2
Space group Pnma (No. 62), 32 atoms in the conventional cell
Cell: a = 17.221 Å, b = 5.572 Å, c = 4.719 Å
H ×4 at 0.7421 0.2500 0.5126
Xe ×4 at 0.9163 0.2500 0.7924
N ×4 at 0.6742 0.2500 0.8246
O ×4 at 0.6074 0.2500 0.8989
O ×4 at 0.6851 0.2500 0.5391
O ×4 at 0.7320 0.2500 0.9725
F ×4 at 0.8388 0.2500 0.4629
F ×4 at 0.9893 0.2500 0.1145
Volume 113.2 Å³ per formula unit, formation energy -3.85 eV per formula unit

---

ZnH8N2O2F4
Space group P2_1/c (No. 14), 34 atoms in the conventional cell
Cell: a = 8.035 Å, b = 5.782 Å, c = 5.616 Å, β = 94.49 °
Zn ×2 at 0.0000 0.5000 0.0000
H ×4 at 0.2704 0.3291 0.5265
H ×4 at 0.1706 0.5863 0.5493
H ×4 at 0.3189 0.5497 0.3530
H ×4 at 0.3604 0.5372 0.8424
N ×4 at 0.2825 0.5077 0.5183
O ×4 at 0.4070 0.5842 0.6907
F ×4 at 0.9766 0.2135 0.7868
F ×4 at 0.2486 0.4538 0.0357
Volume 130.1 Å³ per formula unit, formation energy -19.37 eV per formula unit

---

ZrH6NOF5
Space group P2_1/c (No. 14), 56 atoms in the conventional cell
Cell: a = 6.689 Å, b = 7.449 Å, c = 11.460 Å, β = 113.14 °
Zr ×4 at 0.7207 0.5569 0.4548
H ×4 at 0.4727 0.4540 0.1987
H ×4 at 0.4921 0.6608 0.1957
H ×4 at 0.9714 0.0960 0.7428
H ×4 at 0.8622 0.9405 0.6295
H ×4 at 0.7894 0.1584 0.6014
H ×4 at 0.0387 0.0987 0.6196
N ×4 at 0.9135 0.0716 0.6473
O ×4 at 0.5686 0.5540 0.2410
F ×4 at 0.9934 0.5733 0.4065
F ×4 at 0.6958 0.3000 0.3951
F ×4 at 0.7127 0.8178 0.3928
F ×4 at 0.8090 0.7062 0.6143
F ×4 at 0.3945 0.6034 0.4184
Volume 131.3 Å³ per formula unit, formation energy -29.22 eV per formula unit

---

H2PNF2
Space group P2_1/c (No. 14), 24 atoms in the conventional cell
Cell: a = 5.163 Å, b = 12.621 Å, c = 4.821 Å, β = 114.76 °
P ×4 at 0.7161 0.4118 0.8617
H ×4 at 0.7565 0.8731 0.8180
H ×4 at 0.5842 0.7748 0.9107
N ×4 at 0.5684 0.8359 0.7668
F ×4 at 0.9497 0.1753 0.5373
F ×4 at 0.8002 0.4152 0.5755
Volume 71.3 Å³ per formula unit, formation energy -7.69 eV per formula unit

---

PaH8N2F7
Space group P2_1/c (No. 14), 72 atoms in the conventional cell
Cell: a = 8.045 Å, b = 6.854 Å, c = 11.814 Å, β = 90.63 °
Pa ×4 at 0.2523 0.9765 0.5048
H ×4 at 0.4697 0.9445 0.8895
H ×4 at 0.6476 0.8627 0.8365
H ×4 at 0.0043 0.8874 0.8789
H ×4 at 0.1209 0.0912 0.8739
H ×4 at 0.5005 0.9544 0.7505
H ×4 at 0.9796 0.0417 0.7714
H ×4 at 0.1523 0.9096 0.7827
H ×4 at 0.6092 0.1021 0.8358
N ×4 at 0.0641 0.9838 0.8277
N ×4 at 0.5565 0.9665 0.8282
F ×4 at 0.0079 0.8378 0.5446
F ×4 at 0.2919 0.8383 0.6730
F ×4 at 0.4996 0.9238 0.4070
F ×4 at 0.3144 0.2441 0.4223
F ×4 at 0.2980 0.6689 0.4808
F ×4 at 0.1862 0.1931 0.6322
F ×4 at 0.1710 0.9208 0.3346
Volume 162.8 Å³ per formula unit, formation energy -35.73 eV per formula unit


# Relaxed crystal structures (±1.2 kcal/mol per atom)

H3SbNF6
Space group C2/c (No. 15), 88 atoms in the conventional cell
Cell: a = 7.279 Å, b = 12.283 Å, c = 10.433 Å, β = 91.64 °
Sb ×4 at 0.0000 0.5000 0.0000
Sb ×4 at 0.0000 0.1539 0.7500
H ×8 at 0.6404 0.6295 0.1637
H ×8 at 0.9107 0.1196 0.1358
H ×8 at 0.0113 0.2429 0.1486
N ×8 at 0.0143 0.1636 0.1818
F ×8 at 0.8908 0.5925 0.1179
F ×8 at 0.7665 0.4464 0.9490
F ×8 at 0.0199 0.3855 0.1199
F ×8 at 0.3352 0.5409 0.7836
F ×8 at 0.8162 0.2551 0.7880
F ×8 at 0.0753 0.1589 0.9241
Volume 116.5 Å³ per formula unit, formation energy -446 kcal/mol

H3Sb2NF11
Space group P-1 (No. 2), 34 atoms in the conventional cell
Cell: a = 6.581 Å, b = 8.198 Å, c = 8.319 Å, α = 76.31 °, β = 70.00 °, γ = 70.44 °
Sb ×2 at 0.3811 0.3239 0.3554
Sb ×2 at 0.2005 0.2332 0.8759
H ×2 at 0.7989 0.0406 0.6411
H ×2 at 0.9488 0.1810 0.5169
H ×2 at 0.0636 0.0069 0.6474
N ×2 at 0.9575 0.0520 0.5693
F ×2 at 0.4700 0.3356 0.1197
F ×2 at 0.3569 0.5525 0.3664
F ×2 at 0.6721 0.2433 0.3799
F ×2 at 0.0714 0.3723 0.3859
F ×2 at 0.3730 0.0896 0.3957
F ×2 at 0.2153 0.4529 0.8797
F ×2 at 0.9061 0.3209 0.8655
F ×2 at 0.1315 0.1632 0.1131
F ×2 at 0.5107 0.1409 0.8383
F ×2 at 0.1925 0.0253 0.8226
F ×2 at 0.2852 0.2997 0.6144
Volume 196.8 Å³ per formula unit, formation energy -770 kcal/mol

H2SbN3F6
Space group P2_1 (No. 4), 24 atoms in the conventional cell
Cell: a = 6.361 Å, b = 7.727 Å, c = 7.383 Å, β = 93.57 °
Sb ×2 at 0.4630 0.5648 0.0296
H ×2 at 0.9703 0.6832 0.1732
H ×2 at 0.9698 0.5323 0.9177
N ×2 at 0.0580 0.3801 0.4155
N ×2 at 0.2250 0.2880 0.5261
N ×2 at 0.2678 0.4371 0.4910
F ×2 at 0.1029 0.5120 0.8720
F ×2 at 0.1050 0.7157 0.2178
F ×2 at 0.5060 0.8867 0.1504
F ×2 at 0.4485 0.7305 0.8372
F ×2 at 0.7745 0.5894 0.0367
F ×2 at 0.9049 0.8318 0.7663
Volume 181.1 Å³ per formula unit, formation energy -279 kcal/mol